Relaxed crystal structures (computed, ±0.05 eV/atom)

SrTiO3
Space group Pm-3m (No. 221), 5 atoms in the conventional cell
Cell: a = 3.888 Å
Sr ×1 at 0.0000 0.0000 0.0000
Ti ×1 at 0.5000 0.5000 0.5000
O ×3 at 0.5000 0.0000 0.5000
Volume 58.8 Å³ per formula unit, formation energy -3.477 eV/atom
Same arrangement of atoms: LiBaF3, KZnF3, KErO3, PbEuO3

Y2VO5
Space group C2/c (No. 15), 64 atoms in the conventional cell
Cell: a = 15.024 Å, b = 6.807 Å, c = 10.233 Å, β = 121.80 °
Y ×8 at 0.6340 0.1410 0.3330
Y ×8 at 0.5325 0.2384 0.9549
V ×8 at 0.8147 0.0955 0.1905
O ×8 at 0.6937 0.1582 0.1672
O ×8 at 0.2944 0.5702 0.5420
O ×8 at 0.6109 0.8085 0.3082
O ×8 at 0.5785 0.4844 0.1461
O ×8 at 0.4799 0.1034 0.0973
Volume 111.2 Å³ per formula unit, formation energy -3.420 eV/atom

Mg2Zn
Space group C2/c (No. 15), 12 atoms in the conventional cell
Cell: a = 8.871 Å, b = 5.285 Å, c = 5.873 Å, β = 122.25 °
Mg ×8 at 0.1708 0.3994 0.7424
Zn ×4 at 0.0000 0.0810 0.2500
Volume 58.2 Å³ per formula unit, formation energy -0.003 eV/atom

VRuTe
Space group F-43m (No. 216), 12 atoms in the conventional cell
Cell: a = 6.018 Å
V ×4 at 0.7500 0.2500 0.2500
Te ×4 at 0.2500 0.7500 0.7500
Ru ×4 at 0.0000 0.5000 0.5000
Volume 54.5 Å³ per formula unit, formation energy -0.166 eV/atom
Same arrangement of atoms: WCoTl, ZrWAl, VRhSi, LiAuSb